## Lowest-energy products of mixtures of solids, 0 K (calculated)

17 Tb2O3 + 16 MoO2 = Tb4Mo4O11 + 6 Tb5Mo2O12   -233 ± 15 kcal/mol
32 CuSe + 13 Cs2Se = 7 Cs2Se3 + 4 Cs3Cu8Se6   -348 ± 30 kcal/mol
NdI3 + ZrI4: no products of lower energy found
6 CoO + OsO2 = Os + 2 Co3O4   -42 ± 7 kcal/mol
3 HfCl4 + 4 Y = 3 Hf + 4 YCl3   -254 ± 9 kcal/mol
PdF4 + NiF2: no products of lower energy found

* * *

IrBr3 + Os: no products of lower energy found

3 CoS + 2 Y = 3 Co + Y2S3
Formation energies (eV): CoS -0.855; Y 0.000; Co 0.000; Y2S3 -12.183.
ΔE = 3×(0.000) + 1×(-12.183) − 3×(-0.855) − 2×(0.000) ≈ -9.62 ± 0.3 eV

NiTe + MnTe: no products of lower energy found

* * *

4 IrF4 + Pt -> 4 IrF3 + PtF4   −24 ± 10 kcal/mol
SbI3 + EuI2: no products of lower energy found
3 PtTe2 + 4 Hf -> HfPt3 + 3 HfTe2   −226 ± 11 kcal/mol
BI3 + PmI3: no products of lower energy found
BeBr2 + PaBr5: no products of lower energy found
LuCl3 + PmCl3: no products of lower energy found

* * *

4 PuO2 + U ⟶ 2 Pu2O3 + UO2
Formation energies (eV): PuO2 −10.82; U 0.00; Pu2O3 −17.34; UO2 −11.30.
ΔE = 2×(−17.34) + 1×(−11.30) − 4×(−10.82) − 1×(0.00) = −2.70 ± 0.3 eV

Tb2S3 + 2 Nd ⟶ Tb + 2 NdS + TbS
Formation energies (eV): Tb2S3 −11.98; Nd 0.00; Tb 0.00; NdS −4.74; TbS −4.61.
ΔE = 1×(0.00) + 2×(−4.74) + 1×(−4.61) − 1×(−11.98) − 2×(0.00) = −2.11 ± 0.2 eV

5 TlCl + 2 Eu ⟶ 4 Tl + TlEu2Cl5
Formation energies (eV): TlCl −2.10; Eu 0.00; Tl 0.00; TlEu2Cl5 −19.34.
ΔE = 4×(0.00) + 1×(−19.34) − 5×(−2.10) − 2×(0.00) = −8.84 ± 0.2 eV

Tm2Te3 + Pu ⟶ PuTe + 2 TmTe
Formation energies (eV): Tm2Te3 −8.11; Pu 0.00; PuTe −2.89; TmTe −3.18.
ΔE = 1×(−2.89) + 2×(−3.18) − 1×(−8.11) − 1×(0.00) = −1.14 ± 0.2 eV

CeS2 + Tl2S: no products of lower energy found

NiI2 + CoI2: no products of lower energy found

SrI2 + Sn: no products of lower energy found

Dy2O3 + Np2O5: no products of lower energy found